## Relaxed crystal structure (computed, from a machine-learned potential, ±3 kJ/mol per atom)

Na42Mg16Ta8Si21S15O144
Space group P1 (No. 1), 246 atoms in the conventional cell
Cell: a = 8.921 Å, b = 15.507 Å, c = 21.702 Å, α = 90.01 °, β = 90.16 °, γ = 90.09 °
Na: neighbours 6 to 10 O at 2.18–3.05 Å
Mg: neighbours 5 to 6 O at 1.90–2.57 Å
Ta: neighbours 6 O at 1.84–2.24 Å
Si: neighbours 4 O at 1.57–1.75 Å
S: neighbours 4 O at 1.42–1.54 Å
O: neighbours 0 to 1 Si at 1.57–1.75 Å, 0 to 1 Mg at 1.90–2.57 Å, 0 to 3 Na at 2.18–3.05 Å, 0 to 1 S at 1.42–1.54 Å, 0 to 1 Ta at 1.84–2.24 Å
Volume 3002.4 Å³ per formula unit, formation energy -59994 kJ/mol